Crystal structures (calculated, ±0.03 eV per atom)

### Li3CoMn2O6
Space group C2/c (No. 15), 48 atoms in the conventional cell
Cell: a = 5.158 Å, b = 8.568 Å, c = 9.629 Å, β = 97.40 °
Li ×4 at 0.2500 0.7500 0.0000; neighbours 6 O at 2.13–2.14 Å
Li ×8 at 0.7263 0.5827 0.9955; neighbours 6 O at 2.00–2.47 Å
Mn ×4 at 0.0000 0.9213 0.7500; neighbours 6 O at 1.88–1.94 Å
Mn ×4 at 0.0000 0.4127 0.2500; neighbours 6 O at 1.93–2.15 Å
Co ×4 at 0.0000 0.7490 0.2500; neighbours 6 O at 2.04–2.17 Å
O ×8 at 0.8903 0.7538 0.8645; neighbours 2 Mn at 1.93 Å, 3 Li at 2.09–2.17 Å, 1 Co at 2.17 Å
O ×8 at 0.8827 0.0731 0.8686; neighbours 2 Mn at 1.88–2.15 Å, 3 Li at 2.00–2.14 Å, 1 Co at 2.04 Å
O ×8 at 0.8444 0.5727 0.3578; neighbours 2 Mn at 1.94 Å, 3 Li at 2.03–2.47 Å, 1 Co at 2.05 Å
Volume 105.5 Å³ per formula unit, formation energy -24.31 eV per formula unit

### Li9Co5Mn2O16
Space group C2/m (No. 12), 64 atoms in the conventional cell
Cell: a = 9.698 Å, b = 11.244 Å, c = 4.947 Å, β = 109.11 °
Li ×4 at 0.5000 0.6233 0.5000; neighbours 6 O at 2.06–2.09 Å
Li ×4 at 0.7581 0.5000 0.5097; neighbours 6 O at 1.97–2.14 Å
Li ×4 at 0.7500 0.2500 0.5000; neighbours 6 O at 1.98–2.09 Å
Li ×4 at 0.0000 0.6141 0.5000; neighbours 6 O at 2.02–2.15 Å
Li ×2 at 0.5000 0.0000 0.0000; neighbours 6 O at 2.02 Å
Mn ×4 at 0.5000 0.7540 0.0000; neighbours 6 O at 1.86–1.95 Å
Co ×8 at 0.7513 0.6239 0.0029; neighbours 6 O at 1.89–1.95 Å
Co ×2 at 0.0000 0.0000 0.0000; neighbours 6 O at 1.91 Å
O ×8 at 0.3721 0.7505 0.2207; neighbours 1 Mn at 1.90 Å, 2 Co at 1.92–1.95 Å, 3 Li at 2.09–2.15 Å
O ×8 at 0.6178 0.6248 0.2201; neighbours 2 Co at 1.91–1.94 Å, 1 Mn at 1.95 Å, 3 Li at 2.06–2.14 Å
O ×4 at 0.8688 0.0000 0.2155; neighbours 3 Co at 1.91 Å, 3 Li at 2.09–2.11 Å
O ×8 at 0.1251 0.6336 0.2279; neighbours 1 Mn at 1.86 Å, 1 Co at 1.91 Å, 4 Li at 1.98–2.10 Å
O ×4 at 0.8620 0.5000 0.2286; neighbours 2 Co at 1.89 Å, 4 Li at 1.97–2.02 Å
Volume 254.8 Å³ per formula unit, formation energy -61.25 eV per formula unit

### Li7Co3Mn2O12
Space group Pm (No. 6), 24 atoms in the conventional cell
Cell: a = 8.015 Å, b = 2.849 Å, c = 9.648 Å, β = 113.66 °
Li ×1 at 0.2036 0.5000 0.3733; neighbours 4 O at 1.94–2.11 Å
Li ×1 at 0.4992 0.5000 0.9930; neighbours 6 O at 2.09–2.12 Å
Li ×1 at 0.7992 0.5000 0.6430; neighbours 6 O at 1.95–2.32 Å
Li ×1 at 0.6437 0.0000 0.8036; neighbours 6 O at 1.85–2.37 Å
Li ×1 at 0.0067 0.0000 0.5162; neighbours 6 O at 1.92–2.35 Å
Li ×1 at 0.3356 0.0000 0.1746; neighbours 6 O at 1.92–2.24 Å
Li ×1 at 0.5026 0.0000 0.5208; neighbours 6 O at 1.94–2.27 Å
Mn ×1 at 0.0013 0.5000 0.9918; neighbours 6 O at 1.87–1.93 Å
Mn ×1 at 0.8368 0.0000 0.1678; neighbours 6 O at 1.81–1.99 Å
Co ×1 at 0.3363 0.5000 0.6692; neighbours 6 O at 1.88–1.96 Å
Co ×1 at 0.6423 0.5000 0.3440; neighbours 6 O at 1.76–2.39 Å
Co ×1 at 0.1667 0.0000 0.8308; neighbours 6 O at 1.88–1.96 Å
O ×1 at 0.7734 0.5000 0.0159; neighbours 3 Mn at 1.93–1.96 Å, 3 Li at 2.12–2.37 Å
O ×1 at 0.1029 0.5000 0.6899; neighbours 3 Co at 1.89–1.96 Å, 3 Li at 2.10–2.29 Å
O ×1 at 0.4134 0.5000 0.3207; neighbours 1 Co at 1.76 Å, 5 Li at 1.92–2.27 Å
O ×1 at 0.2557 0.0000 0.5250; neighbours 2 Co at 1.91 Å, 4 Li at 1.96–2.00 Å
O ×1 at 0.6114 0.0000 0.1685; neighbours 1 Mn at 1.81 Å, 3 Li at 2.12–2.24 Å, 2 Co at 2.15 Å
O ×1 at 0.9312 0.0000 0.8486; neighbours 2 Mn at 1.91 Å, 1 Co at 1.96 Å, 3 Li at 2.17–2.32 Å
O ×1 at 0.5705 0.5000 0.6696; neighbours 5 Li at 1.85–1.95 Å, 1 Co at 1.88 Å
O ×1 at 0.9187 0.5000 0.3055; neighbours 2 Mn at 1.88 Å, 3 Li at 2.11–2.35 Å, 1 Co at 2.39 Å
O ×1 at 0.2295 0.5000 0.9811; neighbours 1 Mn at 1.87 Å, 2 Co at 1.95 Å, 3 Li at 2.12–2.23 Å
O ×1 at 0.0671 0.0000 0.1368; neighbours 3 Mn at 1.92–1.99 Å, 1 Li at 2.03 Å
O ×1 at 0.3961 0.0000 0.8208; neighbours 3 Co at 1.88–1.96 Å, 3 Li at 2.06–2.09 Å
O ×1 at 0.7560 0.0000 0.4896; neighbours 4 Li at 1.92–2.17 Å, 2 Co at 1.95 Å
Volume 201.8 Å³ per formula unit, formation energy -44.92 eV per formula unit

### Li4Co2MnO7
Space group P1 (No. 1), 28 atoms in the conventional cell
Cell: a = 4.856 Å, b = 4.957 Å, c = 9.794 Å, α = 100.34 °, β = 99.34 °, γ = 99.73 °
Li ×1 at 0.2941 0.5781 0.0580; neighbours 6 O at 1.96–2.21 Å
Li ×1 at 0.4365 0.8603 0.3637; neighbours 6 O at 2.04–2.14 Å
Li ×1 at 0.8502 0.7118 0.2098; neighbours 6 O at 1.96–2.11 Å
Li ×1 at 0.0005 0.0010 0.5120; neighbours 6 O at 1.92–2.17 Å
Li ×1 at 0.5655 0.1390 0.6547; neighbours 6 O at 1.96–2.21 Å
Li ×1 at 0.1587 0.2823 0.7839; neighbours 6 O at 2.01–2.20 Å
Li ×1 at 0.6928 0.4270 0.9172; neighbours 6 O at 1.99–2.24 Å
Li ×1 at 0.4259 0.8526 0.8521; neighbours 6 O at 1.97–2.07 Å
Mn ×1 at 0.9960 0.9956 0.9921; neighbours 6 O at 1.83–2.01 Å
Mn ×1 at 0.1437 0.2871 0.2870; neighbours 6 O at 1.89–1.92 Å
Co ×1 at 0.2869 0.5719 0.5742; neighbours 6 O at 1.88–1.97 Å
Co ×1 at 0.5710 0.1438 0.1421; neighbours 6 O at 1.88–1.95 Å
Co ×1 at 0.7154 0.4291 0.4304; neighbours 6 O at 1.89–1.93 Å
Co ×1 at 0.8577 0.7131 0.7152; neighbours 6 O at 1.91–1.93 Å
O ×1 at 0.0508 0.6651 0.8937; neighbours 1 Mn at 1.83 Å, 1 Co at 1.92 Å, 4 Li at 1.99–2.20 Å
O ×1 at 0.2179 0.9561 0.1764; neighbours 1 Co at 1.92 Å, 2 Mn at 1.92–2.01 Å, 3 Li at 2.09–2.14 Å
O ×1 at 0.6591 0.8187 0.0418; neighbours 1 Co at 1.88 Å, 1 Mn at 1.90 Å, 4 Li at 1.96–2.15 Å
O ×1 at 0.7927 0.0976 0.3184; neighbours 1 Mn at 1.90 Å, 2 Co at 1.93–1.95 Å, 3 Li at 2.08–2.17 Å
O ×1 at 0.3583 0.2345 0.4561; neighbours 1 Mn at 1.89 Å, 2 Co at 1.91–1.97 Å, 3 Li at 2.04–2.21 Å
O ×1 at 0.9297 0.3843 0.6008; neighbours 3 Co at 1.89–1.92 Å, 3 Li at 2.05–2.17 Å
O ×1 at 0.5025 0.5081 0.7381; neighbours 2 Co at 1.88–1.92 Å, 4 Li at 1.96–2.01 Å
O ×1 at 0.4942 0.4770 0.2566; neighbours 1 Mn at 1.90 Å, 2 Co at 1.93–1.95 Å, 3 Li at 2.08–2.21 Å
O ×1 at 0.6410 0.7546 0.5396; neighbours 3 Co at 1.89–1.93 Å, 3 Li at 2.04–2.15 Å
O ×1 at 0.0679 0.6146 0.3938; neighbours 1 Mn at 1.89 Å, 2 Co at 1.92–1.97 Å, 3 Li at 2.08–2.16 Å
O ×1 at 0.2030 0.8983 0.6734; neighbours 2 Co at 1.88–1.91 Å, 4 Li at 1.92–2.08 Å
O ×1 at 0.8097 0.0575 0.8267; neighbours 1 Mn at 1.83 Å, 1 Co at 1.93 Å, 4 Li at 2.01–2.10 Å
O ×1 at 0.3507 0.2054 0.9776; neighbours 1 Co at 1.89 Å, 1 Mn at 1.90 Å, 4 Li at 1.96–2.10 Å
O ×1 at 0.9273 0.3355 0.1147; neighbours 1 Co at 1.91 Å, 2 Mn at 1.91–2.00 Å, 3 Li at 2.05–2.24 Å
Volume 112.0 Å³ per formula unit, formation energy -26.96 eV per formula unit

### Li7CoMn4O12
Space group P1 (No. 1), 24 atoms in the conventional cell
Cell: a = 4.919 Å, b = 6.344 Å, c = 6.631 Å, α = 83.75 °, β = 80.63 °, γ = 82.73 °
Li ×1 at 0.7389 0.7522 0.7429; neighbours 6 O at 2.04–2.34 Å
Li ×1 at 0.7506 0.4190 0.0964; neighbours 6 O at 1.96–2.37 Å
Li ×1 at 0.2597 0.9106 0.5837; neighbours 6 O at 2.05–2.27 Å
Li ×1 at 0.2712 0.5875 0.9339; neighbours 6 O at 1.99–2.44 Å
Li ×1 at 0.7277 0.0839 0.3973; neighbours 6 O at 1.93–2.46 Å
Li ×1 at 0.2618 0.2448 0.2505; neighbours 6 O at 2.02–2.17 Å
Li ×1 at 0.5027 0.8325 0.1726; neighbours 6 O at 2.00–2.14 Å
Mn ×1 at 0.0009 0.9981 0.0125; neighbours 6 O at 1.84–2.00 Å, 2 Mn at 2.80 Å
Mn ×1 at 0.9960 0.6686 0.3288; neighbours 6 O at 1.89–1.96 Å, 1 Mn at 2.80 Å
Mn ×1 at 0.9995 0.3331 0.6602; neighbours 6 O at 1.89–2.19 Å
Mn ×1 at 0.4996 0.1615 0.8395; neighbours 6 O at 1.89–2.19 Å, 1 Mn at 2.81 Å
Co ×1 at 0.4939 0.5033 0.4909; neighbours 6 O at 1.90–2.00 Å
O ×1 at 0.9006 0.7175 0.0595; neighbours 2 Mn at 1.89–1.90 Å, 4 Li at 1.99–2.34 Å
O ×1 at 0.8567 0.3982 0.3716; neighbours 1 Co at 1.90 Å, 2 Mn at 1.90–2.13 Å, 3 Li at 1.96–2.17 Å
O ×1 at 0.3645 0.8916 0.8792; neighbours 2 Mn at 1.89–1.94 Å, 4 Li at 2.02–2.14 Å
O ×1 at 0.3597 0.5466 0.2329; neighbours 1 Mn at 1.90 Å, 1 Co at 1.91 Å, 4 Li at 2.00–2.09 Å
O ×1 at 0.8791 0.0483 0.7366; neighbours 3 Mn at 1.95–2.00 Å, 3 Li at 2.08–2.46 Å
O ×1 at 0.3587 0.2248 0.5395; neighbours 2 Mn at 1.89–2.19 Å, 1 Co at 1.94 Å, 3 Li at 2.04–2.09 Å
O ×1 at 0.6370 0.7726 0.4541; neighbours 1 Mn at 1.89 Å, 1 Co at 1.91 Å, 4 Li at 2.04–2.06 Å
O ×1 at 0.6232 0.4460 0.7643; neighbours 2 Mn at 1.94–1.96 Å, 1 Co at 2.00 Å, 3 Li at 2.06–2.37 Å
O ×1 at 0.1048 0.9487 0.2767; neighbours 2 Mn at 1.89 Å, 4 Li at 2.02–2.27 Å
O ×1 at 0.1211 0.6167 0.5976; neighbours 1 Co at 1.93 Å, 2 Mn at 1.95 Å, 3 Li at 2.05–2.44 Å
O ×1 at 0.6541 0.1208 0.1176; neighbours 2 Mn at 1.84–2.09 Å, 4 Li at 1.93–2.08 Å
O ×1 at 0.1379 0.2732 0.9611; neighbours 3 Mn at 1.91–2.19 Å, 3 Li at 2.09–2.16 Å
Volume 201.7 Å³ per formula unit, formation energy -50.52 eV per formula unit

### Li7CoMn4O12
Space group P1 (No. 1), 24 atoms in the conventional cell
Cell: a = 5.800 Å, b = 5.829 Å, c = 6.367 Å, α = 103.31 °, β = 102.92 °, γ = 92.18 °
Li ×1 at 0.5034 0.0027 0.0029; neighbours 6 O at 2.02–2.11 Å
Li ×1 at 0.1672 0.6653 0.6731; neighbours 6 O at 1.98–2.15 Å
Li ×1 at 0.8485 0.8033 0.3259; neighbours 5 O at 2.07–2.17 Å
Li ×1 at 0.4874 0.5144 0.0009; neighbours 6 O at 2.07–2.41 Å
Li ×1 at 0.8293 0.3320 0.3225; neighbours 6 O at 2.03–2.09 Å
Li ×1 at 0.1564 0.1880 0.6718; neighbours 6 O at 2.08–2.44 Å
Li ×1 at 0.9985 0.4986 0.0010; neighbours 6 O at 2.01–2.11 Å
Mn ×1 at 0.0062 0.9960 0.9997; neighbours 6 O at 1.87–1.94 Å, 2 Mn at 2.81 Å
Mn ×1 at 0.6694 0.1688 0.6703; neighbours 6 O at 1.89–2.18 Å
Mn ×1 at 0.6727 0.6632 0.6707; neighbours 6 O at 1.89–1.94 Å, 1 Mn at 2.81 Å
Mn ×1 at 0.3246 0.3411 0.3309; neighbours 6 O at 1.86–1.96 Å, 1 Mn at 2.82 Å
Co ×1 at 0.3261 0.8277 0.3264; neighbours 6 O at 1.97–2.15 Å
O ×1 at 0.2461 0.2423 0.0169; neighbours 2 Mn at 1.89–1.93 Å, 4 Li at 2.08–2.11 Å
O ×1 at 0.9183 0.8979 0.6781; neighbours 3 Mn at 1.92–2.18 Å, 3 Li at 2.02–2.16 Å
O ×1 at 0.5596 0.1101 0.3510; neighbours 2 Mn at 1.93–1.96 Å, 1 Co at 2.05 Å, 2 Li at 2.06–2.11 Å
O ×1 at 0.2309 0.7742 0.0013; neighbours 1 Mn at 1.87 Å, 1 Co at 1.97 Å, 4 Li at 1.98–2.16 Å
O ×1 at 0.5788 0.5715 0.3478; neighbours 2 Mn at 1.92–1.94 Å, 3 Li at 2.06–2.10 Å, 1 Co at 2.14 Å
O ×1 at 0.8852 0.4236 0.6679; neighbours 2 Mn at 1.90 Å, 4 Li at 2.01–2.13 Å
O ×1 at 0.7598 0.7572 0.9851; neighbours 2 Mn at 1.89–1.93 Å, 4 Li at 2.07–2.12 Å
O ×1 at 0.4185 0.4341 0.6569; neighbours 3 Mn at 1.92–2.17 Å, 3 Li at 2.03–2.08 Å
O ×1 at 0.1043 0.5638 0.3348; neighbours 1 Mn at 1.86 Å, 1 Co at 1.99 Å, 4 Li at 2.02–2.08 Å
O ×1 at 0.7704 0.2220 0.9825; neighbours 2 Mn at 1.89–1.94 Å, 4 Li at 2.01–2.41 Å
O ×1 at 0.0839 0.0978 0.3174; neighbours 2 Mn at 1.91 Å, 3 Li at 2.05–2.17 Å, 1 Co at 2.15 Å
O ×1 at 0.4545 0.9042 0.6642; neighbours 2 Mn at 1.93 Å, 1 Co at 2.05 Å, 3 Li at 2.05–2.44 Å
Volume 203.2 Å³ per formula unit, formation energy -50.17 eV per formula unit